Relaxed crystal structures (calculated, ±0.05 eV per atom)

### SrMg2
Space group C2/m (No. 12), 12 atoms in the conventional cell
Cell: a = 12.833 Å, b = 3.728 Å, c = 8.541 Å, β = 110.74 °
Sr ×4 at 0.3432 0.5000 0.8807; neighbours 8 Mg at 3.56–3.70 Å, 5 Sr at 3.73–4.10 Å
Mg ×4 at 0.1498 0.0000 0.5318; neighbours 6 Mg at 3.17–3.37 Å, 3 Sr at 3.56–3.64 Å
Mg ×4 at 0.0346 0.5000 0.7238; neighbours 4 Mg at 3.17–3.19 Å, 5 Sr at 3.69–3.70 Å
Volume 95.5 Å³ per formula unit, formation energy 0.05 eV per formula unit

### Sr2Mg
Space group R32 (No. 155), 18 atoms in the conventional cell
Cell: a = 6.954 Å, c = 18.635 Å
Sr ×9 at 0.3239 0.3239 0.0000; neighbours 4 Mg at 3.85–3.88 Å, 8 Sr at 3.90–4.07 Å
Sr ×3 at 0.3333 0.6667 0.1667; neighbours 6 Sr at 3.90 Å, 6 Mg at 4.01 Å
Mg ×6 at 0.0000 0.0000 0.1676; neighbours 9 Sr at 3.85–4.01 Å
Volume 130.0 Å³ per formula unit, formation energy 0.32 eV per formula unit
Same arrangement of atoms: Ca2Mg

### SrMg
Space group Amm2 (No. 38), 12 atoms in the conventional cell
Cell: a = 5.702 Å, b = 5.722 Å, c = 13.445 Å
Sr ×2 at 0.0000 0.0000 0.0363; neighbours 6 Mg at 3.62–3.93 Å, 7 Sr at 3.89–4.09 Å
Sr ×2 at 0.0000 0.0000 0.3402; neighbours 8 Mg at 3.36–4.04 Å, 5 Sr at 3.89–4.09 Å
Sr ×2 at 0.5000 0.5000 0.0469; neighbours 7 Mg at 3.53–4.03 Å, 6 Sr at 3.98–4.04 Å
Mg ×2 at 0.0000 0.5000 0.2012; neighbours 2 Mg at 3.37 Å, 6 Sr at 3.42–3.62 Å
Mg ×2 at 0.5000 0.5000 0.3354; neighbours 4 Mg at 3.33–3.37 Å, 9 Sr at 3.88–4.04 Å
Mg ×2 at 0.5000 0.0000 0.2084; neighbours 2 Mg at 3.33 Å, 6 Sr at 3.36–3.67 Å
Volume 73.1 Å³ per formula unit, formation energy 0.02 eV per formula unit

### SrMg2
Space group I4/mmm (No. 139), 6 atoms in the conventional cell
Cell: a = 3.916 Å, c = 12.390 Å
Sr ×2 at 0.5000 0.5000 0.0000; neighbours 10 Mg at 3.64–3.83 Å, 4 Sr at 3.92 Å
Mg ×4 at 0.0000 0.0000 0.1907; neighbours 4 Mg at 3.13 Å, 5 Sr at 3.64–3.83 Å
Volume 95.0 Å³ per formula unit, formation energy -0.07 eV per formula unit
Same arrangement of atoms: CaMg2

### SrMg2
Space group Cmcm (No. 63), 12 atoms in the conventional cell
Cell: a = 12.143 Å, b = 5.817 Å, c = 5.416 Å
Sr ×4 at 0.5000 0.7705 0.2500; neighbours 10 Mg at 3.51–4.04 Å, 4 Sr at 3.80–4.15 Å
Mg ×8 at 0.6975 0.3302 0.2500; neighbours 6 Mg at 3.14–3.35 Å, 5 Sr at 3.51–4.04 Å
Volume 95.6 Å³ per formula unit, formation energy -0.09 eV per formula unit

### Sr5Mg
Space group P-62m (No. 189), 6 atoms in the conventional cell
Cell: a = 7.116 Å, c = 6.624 Å
Sr ×3 at 0.6813 0.0000 0.5000; neighbours 10 Sr at 3.93–4.20 Å, 2 Mg at 4.01 Å
Sr ×2 at 0.3333 0.6667 0.0000; neighbours 9 Sr at 4.11 Å, 3 Mg at 4.11 Å
Mg ×1 at 0.0000 0.0000 0.0000; neighbours 12 Sr at 4.01–4.11 Å
Volume 290.4 Å³ per formula unit, formation energy 0.30 eV per formula unit
Same arrangement of atoms: MgPt5, MgGa5, ScHf5, MgPd5